Crystal structures of RbTl3 (computed, machine-learned potential, ±3 kJ/mol)

1) Fm-3m, 122.4 Å³ per formula unit, energy above the lowest 14.1 kJ/mol; a = 7.882 Å
   Rb (0.500, 0.000, 0.500): 14 Tl at 3.41–3.94 Å
   Tl (0.750, 0.750, 0.250): 4 Tl at 3.41 Å, 4 Rb at 3.41 Å
   Tl (0.000, 0.000, 0.500): 8 Tl at 3.41 Å, 6 Rb at 3.94 Å

2) P6_3/mmc, 137.3 Å³ per formula unit, energy above the lowest 0.0 kJ/mol; a = 7.859 Å, c = 5.134 Å
   Rb (0.333, 0.667, 0.750): 12 Tl at 3.68–3.95 Å, 8 Rb at 5.13–5.21 Å
   Tl (0.140, 0.280, 0.250): 6 Tl at 3.20–3.30 Å, 4 Rb at 3.68–3.95 Å

* * *

Numbers of S neighbours of Tl, 412 sites with S alone

neighbours  share
3           4%
4           13%
5           15%
6           21%
7           18%
8           19%
9           6%
10          3%
other       1%

* * *

Mixtures of solids and their lowest-energy products at 0 K

Tl2S + In2S3 → 2 TlInS2   -0.52 ± 0.18 eV
MoCl4 + 2 Sn → Mo + 2 SnCl2   -2.13 ± 0.14 eV
3 SiF4 + 4 Nd → 3 Si + 4 NdF3   -18.99 ± 0.4 eV

* * *

Tl2S + Ir: no products of lower energy found
YbBr3 + AlBr3: no products of lower energy found
TaF5 + DyF3: no products of lower energy found
4 PBr5 + 5 Hf -> 4 P + 5 HfBr4   -664 ± 13 kcal/mol
Bi2Te3 + 3 Eu -> 2 Bi + 3 EuTe   -257 ± 7 kcal/mol
SiSe2 + 4 Na -> Si + 2 Na2Se   -139 ± 6 kcal/mol
GeF4 + DyF3: no products of lower energy found
MgF2 + Sr -> Mg + SrF2   -25 ± 1.8 kcal/mol
ErI3 + Sn: no products of lower energy found
CoF3 + Cr -> Co + CrF3   -86 ± 2 kcal/mol

* * *

TlAS2O9 in P2_1/c (No. 14): A = Sm, Eu, Gd, Tb, Dy and Er (±3 kJ/mol per atom)

TlSmS2O9: a 9.921 Å; b 8.966 Å; c 10.335 Å; β 118.1 °; volume per formula unit 202.8 Å³; A–O distance 2.36 Å; energy of formation -2226 kJ/mol. TlEuS2O9: a 9.894 Å; b 8.976 Å; c 10.323 Å; β 118.2 °; volume per formula unit 202.1 Å³; A–O distance 2.35 Å; energy of formation -2134 kJ/mol. TlGdS2O9: a 9.871 Å; b 8.933 Å; c 10.303 Å; β 118.2 °; volume per formula unit 200.2 Å³; A–O distance 2.34 Å; energy of formation -2229 kJ/mol. TlTbS2O9: a 9.843 Å; b 8.917 Å; c 10.277 Å; β 118.3 °; volume per formula unit 198.6 Å³; A–O distance 2.33 Å; energy of formation -2230 kJ/mol. TlDyS2O9: a 9.811 Å; b 8.894 Å; c 10.254 Å; β 118.3 °; volume per formula unit 196.9 Å³; A–O distance 2.31 Å; energy of formation -2237 kJ/mol. TlErS2O9: a 9.758 Å; b 8.863 Å; c 10.222 Å; β 118.4 °; volume per formula unit 194.4 Å³; A–O distance 2.29 Å; energy of formation -2240 kJ/mol.

* * *

Relaxed crystal structures (±0.7 kcal/mol per atom)

### Tl2S3
Space group P1 (No. 1), 10 atoms in the conventional cell
Cell: a = 3.861 Å, b = 3.882 Å, c = 33.417 Å, α = 91.67 °, β = 91.74 °, γ = 115.65 °
Tl ×1 at 0.5071 0.5012 0.5112
Tl ×1 at 0.0606 0.8844 0.8395; neighbours 5 S at 2.50–3.13 Å
Tl ×1 at 0.9519 0.7311 0.1650; neighbours 6 S at 2.47–3.55 Å
Tl ×1 at 0.0500 0.5475 0.0520; neighbours 6 S at 2.79–3.52 Å
S ×1 at 0.3001 0.4158 0.2004; neighbours 3 Tl at 2.47–2.63 Å
S ×1 at 0.6801 0.1732 0.8033; neighbours 3 Tl at 2.50–2.72 Å
S ×1 at 0.7318 0.9117 0.1022; neighbours 6 Tl at 2.47–3.55 Å
S ×1 at 0.2691 0.0639 0.9827; neighbours 1 S at 1.98 Å, 3 Tl at 3.00–3.52 Å
S ×1 at 0.4376 0.7787 0.9441; neighbours 2 S at 1.98–2.08 Å
S ×1 at 0.0118 0.4925 0.8996; neighbours 1 S at 2.08 Å, 2 Tl at 2.52–3.13 Å
Volume 225.4 Å³ per formula unit, formation energy 12 kcal/mol

---

### TlS
Space group Pm-3m (No. 221), 2 atoms in the conventional cell
Cell: a = 3.512 Å
Tl ×1 at 0.0000 0.0000 0.0000; neighbours 8 S at 3.04 Å
S ×1 at 0.5000 0.5000 0.5000; neighbours 8 Tl at 3.04 Å
Volume 43.3 Å³ per formula unit, formation energy 2 kcal/mol

---

### Tl2S5
Space group P2_12_12_1 (No. 19), 28 atoms in the conventional cell
Cell: a = 6.497 Å, b = 6.612 Å, c = 16.467 Å
Tl ×4 at 0.4286 0.7055 0.6490; neighbours 8 S at 3.01–3.61 Å
Tl ×4 at 0.1732 0.0959 0.5330; neighbours 7 S at 2.98–3.58 Å
S ×4 at 0.9382 0.2465 0.3278; neighbours 1 S at 2.07 Å, 3 Tl at 3.01–3.08 Å
S ×4 at 0.2393 0.3285 0.3515; neighbours 2 S at 2.07 Å, 3 Tl at 3.39–3.51 Å
S ×4 at 0.9185 0.0623 0.9797; neighbours 1 S at 2.06 Å, 5 Tl at 2.98–3.58 Å
S ×4 at 0.0793 0.1349 0.8760; neighbours 2 S at 2.06–2.08 Å, 3 Tl at 3.26–3.41 Å
S ×4 at 0.0680 0.8842 0.7997; neighbours 2 S at 2.07 Å, 1 Tl at 3.61 Å
Volume 176.9 Å³ per formula unit, formation energy -23 kcal/mol

---

### Tl3S
Space group I4/mmm (No. 139), 8 atoms in the conventional cell
Cell: a = 4.563 Å, c = 9.894 Å
Tl ×4 at 0.5000 0.0000 0.7500; neighbours 4 S at 3.36 Å
Tl ×2 at 0.0000 0.0000 0.5000; neighbours 4 S at 3.23 Å
S ×2 at 0.0000 0.0000 0.0000; neighbours 12 Tl at 3.23–3.36 Å
Volume 103.0 Å³ per formula unit, formation energy -7 kcal/mol

---

### TlS
Space group I4/mcm (No. 140), 16 atoms in the conventional cell
Cell: a = 7.686 Å, c = 6.779 Å
Tl ×4 at 0.0000 0.0000 0.7500; neighbours 8 S at 3.30 Å
Tl ×4 at 0.0000 0.5000 0.2500; neighbours 4 S at 2.55 Å
S ×8 at 0.6752 0.1752 0.0000; neighbours 6 Tl at 2.55–3.30 Å
Volume 50.1 Å³ per formula unit, formation energy -12 kcal/mol

---

### TlTm3S6
Space group P1 (No. 1), 10 atoms in the conventional cell
Cell: a = 3.976 Å, b = 5.213 Å, c = 30.495 Å, α = 91.80 °, β = 92.98 °, γ = 90.00 °
Tm ×1 at 0.5020 1.0000 0.5021; neighbours 2 Tm at 3.98 Å
Tm ×1 at 0.1281 0.2334 0.9036; neighbours 6 S at 2.59–2.88 Å
Tm ×1 at 0.6578 0.7485 0.9780; neighbours 6 S at 2.61–2.80 Å
Tl ×1 at 0.7149 0.5219 0.1211; neighbours 8 S at 3.26–3.38 Å
S ×1 at 0.2218 0.0108 0.1386; neighbours 1 S at 2.03 Å, 4 Tl at 3.26–3.38 Å
S ×1 at 0.6064 0.2219 0.8491; neighbours 2 Tm at 2.59 Å
S ×1 at 0.1348 0.7362 0.9204; neighbours 4 Tm at 2.65 Å
S ×1 at 0.6553 0.2460 0.9719; neighbours 4 Tm at 2.61–2.88 Å
S ×1 at 0.1833 0.7089 0.0422; neighbours 1 S at 2.09 Å, 2 Tm at 2.80 Å, 2 Tl at 3.29 Å
S ×1 at 0.1957 0.0725 0.0730; neighbours 2 S at 2.03–2.09 Å, 2 Tl at 3.37 Å
Volume 630.8 Å³ per formula unit, formation energy -186 kcal/mol

* * *

Mixtures of solids and their lowest-energy products at 0 K

3 Tl2S + GeS -> 2 Tl + Tl4GeS4   -12 ± 9 kcal/mol
2 SnO2 + Bi2O3 -> Bi2Sn2O7   -4 ± 4 kcal/mol
3 CoCl2 + 2 U -> 3 Co + 2 UCl3   -197 ± 5 kcal/mol

* * *

3 Tl2S + 2 In ⟶ 5 Tl + InS + TlInS2
Formation energies (kcal/mol): Tl2S -20; In 0; Tl 0; InS -31; TlInS2 -59.
ΔE = 5×(0) + 1×(-31) + 1×(-59) − 3×(-20) − 2×(0) = -30 ± 9 kcal/mol

ZrSe2 + SnSe: no products of lower energy found

BeF2 + CF4: no products of lower energy found

2 AlCl3 + 3 Ba ⟶ 2 Al + 3 BaCl2
Formation energies (kcal/mol): AlCl3 -170; Ba 0; Al 0; BaCl2 -207.
ΔE = 2×(0) + 3×(-207) − 2×(-170) − 3×(0) = -281 ± 5 kcal/mol

* * *

Tl3AS4 in I-43m (No. 217): A = V, Nb and Ta (±0.03 eV per atom)

compound: Tl3VS4, Tl3NbS4, Tl3TaS4
a (Å): 7.441, 7.582, 7.606
volume per formula unit (Å³): 206.0, 217.9, 220.0
formation energy (eV per formula unit): -4.75, -5.22, -5.49

* * *

Crystal structures of Tl2SO3 (±7 meV/atom)

a) P2_1/c, 119.3 Å³ per formula unit, relative energy 0 meV/atom; a = 4.891 Å, b = 8.475 Å, c = 12.116 Å, β = 108.1 °
   Tl: 4 O at 2.56–3.04 Å
   S: 3 O at 1.53 Å
   O: 1 S at 1.53 Å, 2 to 3 Tl at 2.56–3.04 Å
b) P-1, 112.3 Å³ per formula unit, relative energy 1 meV/atom; a = 6.217 Å, b = 7.258 Å, c = 10.031 Å, α = 86.8 °, β = 87.7 °, γ = 84.1 °
   Tl: 3 to 6 O at 2.57–3.00 Å
   S: 3 O at 1.52–1.54 Å
   O: 1 S at 1.52–1.54 Å, 2 to 3 Tl at 2.57–3.00 Å